# LiEP2O7, E = Cr, Mo and W, space group P2_1/c (No. 14) (computed, ±3 kJ/mol per atom)

compound: LiCrP2O7, LiMoP2O7, LiWP2O7
a (Å): 6.867, 6.973, 6.975
b (Å): 8.072, 8.409, 8.465
c (Å): 9.558, 9.867, 9.847
β (°): 111.2, 111.7, 111.7
volume per formula unit (Å³): 123.5, 134.4, 135.0
E–O distance (Å): 1.96, 2.08, 2.09
energy of formation (kJ/mol): -2709, -2508, -2389

# LiRP2O7, R = Ti, V, Cr, Fe and Co, space group C2/c (No. 15) (±0.03 eV per atom)

compound	a (Å)	b (Å)	c (Å)	β (°)	volume per formula unit (Å³)	R–O distance (Å)	formation energy (eV per formula unit)
LiTiP2O7	9.670	8.137	13.235	110.5	121.9	1.96	-30.33
LiVP2O7	9.587	8.109	13.019	110.4	118.6	1.97	-28.82
LiCrP2O7	9.461	8.018	13.009	110.4	115.6	1.94	-28.17
LiFeP2O7	9.532	8.074	13.170	110.4	118.8	1.94	-26.54
LiCoP2O7	9.256	7.822	12.757	110.3	108.3	1.89	-24.64

# LiRP4O12, R = La, Ce, Nd, Sm, Eu, Gd, Tb, Dy, Ho, Er and Yb, space group C2/c (No. 15) (±3 kJ/mol per atom)

| compound | a (Å) | b (Å) | c (Å) | β (°) | R–O distance (Å) | formation energy from the elements (kJ/mol) |
| --- | --- | --- | --- | --- | --- | --- |
| LiLaP4O12 | 16.510 | 7.061 | 9.855 | 126.4 | 2.42 | -4862 |
| LiCeP4O12 | 16.433 | 7.038 | 9.791 | 126.3 | 2.39 | -4853 |
| LiNdP4O12 | 16.361 | 7.020 | 9.719 | 126.2 | 2.36 | -4841 |
| LiSmP4O12 | 16.296 | 7.005 | 9.655 | 126.1 | 2.34 | -4839 |
| LiEuP4O12 | 16.267 | 7.002 | 9.624 | 126.1 | 2.33 | -4750 |
| LiGdP4O12 | 16.244 | 6.992 | 9.595 | 126.1 | 2.32 | -4841 |
| LiTbP4O12 | 16.208 | 6.986 | 9.562 | 126.1 | 2.30 | -4847 |
| LiDyP4O12 | 16.177 | 6.982 | 9.533 | 126.0 | 2.29 | -4853 |
| LiHoP4O12 | 16.148 | 6.974 | 9.506 | 126.0 | 2.27 | -4855 |
| LiErP4O12 | 16.127 | 6.971 | 9.480 | 126.0 | 2.26 | -4857 |
| LiYbP4O12 | 16.084 | 6.969 | 9.439 | 125.9 | 2.24 | -4779 |

# LiLP4O12, L = Ti, V, Cr, Mn, Fe, Co and Ni, space group P2_1 (No. 4) (±0.03 eV per atom)

| compound | a (Å) | b (Å) | c (Å) | β (°) | volume per formula unit (Å³) | L–O distance (Å) | formation energy (eV per formula unit) |
| --- | --- | --- | --- | --- | --- | --- | --- |
| LiTiP4O12 | 5.243 | 13.350 | 7.146 | 99.1 | 247.0 | 1.97 | -46.31 |
| LiVP4O12 | 5.163 | 13.215 | 7.140 | 98.8 | 240.7 | 1.94 | -44.79 |
| LiCrP4O12 | 5.085 | 13.110 | 7.118 | 98.8 | 234.4 | 1.93 | -44.15 |
| LiMnP4O12 | 5.138 | 13.159 | 7.118 | 100.7 | 236.5 | 1.89 | -43.16 |
| LiFeP4O12 | 5.133 | 13.184 | 7.136 | 98.7 | 238.6 | 1.95 | -42.51 |
| LiCoP4O12 | 5.115 | 13.168 | 7.115 | 99.1 | 236.6 | 1.90 | -40.54 |
| LiNiP4O12 | 4.986 | 12.964 | 7.038 | 100.3 | 223.8 | 1.84 | -39.75 |

# LiMSiO4, M = Sc, Ti, V and Cr, space group Pnma (No. 62) (±0.7 kcal/mol per atom)

compound  a (Å)   b (Å)  c (Å)  volume per formula unit (Å³)  M–O distance (Å)  energy of formation (kcal/mol)
LiScSiO4  10.387  5.942  4.790  73.9                          2.05              −543
LiTiSiO4  10.296  5.837  4.710  70.8                          2.00              −490
LiVSiO4   10.236  5.685  4.700  68.4                          1.96              −454
LiCrSiO4  9.986   5.656  4.686  66.2                          1.95              −441

# LiQ2In, Q = Gd, Er, Tm, Yb and Lu, space group Fm-3m (No. 225) (±5 kJ/mol per atom)

compound  a (Å)  formation energy from the elements (kJ/mol)
LiGd2In   7.476  -125
LiEr2In   7.330  -123
LiTm2In   7.312  -120
LiYb2In   7.647  -114
LiLu2In   7.241  -114